# Relaxed crystal structures (computed, machine-learned potential, ±0.7 kcal/mol per atom)

### ZnC8N2Cl4
Space group P2_1 (No. 4), 60 atoms in the conventional cell
Cell: a = 7.334 Å, b = 13.220 Å, c = 11.837 Å, β = 91.47 °
Zn ×2 at 0.8810 0.8730 0.5671
Zn ×2 at 0.6187 0.6100 0.0709
C ×2 at 0.6736 0.6031 0.3409
C ×2 at 0.8179 0.8778 0.8360
C ×2 at 0.8991 0.4790 0.4202
C ×2 at 0.6008 0.0019 0.9179
C ×2 at 0.6049 0.6423 0.2402
C ×2 at 0.8875 0.8401 0.7370
C ×2 at 0.0593 0.3030 0.1562
C ×2 at 0.4529 0.1762 0.6544
C ×2 at 0.7600 0.3646 0.8091
C ×2 at 0.7132 0.1679 0.3120
C ×2 at 0.7655 0.4647 0.7623
C ×2 at 0.7203 0.0643 0.2762
C ×2 at 0.9441 0.5002 0.7452
C ×2 at 0.5738 0.0030 0.2504
C ×2 at 0.1008 0.5283 0.7367
C ×2 at 0.3830 0.0234 0.2685
N ×2 at 0.7895 0.5365 0.3881
N ×2 at 0.7052 0.9447 0.8823
N ×2 at 0.7729 0.2815 0.8396
N ×2 at 0.7310 0.2526 0.3349
Cl ×2 at 0.6259 0.8895 0.1890
Cl ×2 at 0.6673 0.6320 0.6592
Cl ×2 at 0.4204 0.7495 0.4217
Cl ×2 at 0.0619 0.7270 0.9240
Cl ×2 at 0.4517 0.2197 0.0623
Cl ×2 at 0.0574 0.2625 0.5649
Cl ×2 at 0.6320 0.9703 0.5438
Cl ×2 at 0.8635 0.5116 0.0519
Volume 286.8 Å³ per formula unit, formation energy 121 kcal/mol

### ZnC2N6Cl4
Space group P1 (No. 1), 26 atoms in the conventional cell
Cell: a = 6.817 Å, b = 7.670 Å, c = 10.150 Å, α = 81.15 °, β = 85.11 °, γ = 86.92 °
Zn ×1 at 0.3607 0.0389 0.1705
Zn ×1 at 0.5968 0.9404 0.8685
C ×1 at 0.6296 0.3855 0.3669
C ×1 at 0.3801 0.6054 0.6328
C ×1 at 0.7207 0.3176 0.9504
C ×1 at 0.2737 0.7035 0.0402
N ×1 at 0.7841 0.2831 0.4224
N ×1 at 0.2302 0.7074 0.5714
N ×1 at 0.4541 0.4334 0.3468
N ×1 at 0.5538 0.5566 0.6575
N ×1 at 0.8260 0.4224 0.3390
N ×1 at 0.1823 0.5733 0.6584
N ×1 at 0.6902 0.4185 0.0485
N ×1 at 0.2889 0.6072 0.9382
N ×1 at 0.6237 0.1761 0.9495
N ×1 at 0.3739 0.8447 0.0354
N ×1 at 0.8675 0.3718 0.8485
N ×1 at 0.1431 0.6393 0.1486
Cl ×1 at 0.1337 0.2204 0.0993
Cl ×1 at 0.8608 0.7849 0.9036
Cl ×1 at 0.2896 0.2859 0.4419
Cl ×1 at 0.7228 0.6977 0.5609
Cl ×1 at 0.6368 0.9986 0.2560
Cl ×1 at 0.3559 0.9843 0.7422
Cl ×1 at 0.1251 0.7588 0.2743
Cl ×1 at 0.8959 0.2441 0.7282
Volume 261.0 Å³ per formula unit, formation energy 236 kcal/mol

# Mixtures of solids and their lowest-energy products at 0 K

ZnCl2 + Os: no products of lower energy found

RhCl3 + LiCl: no products of lower energy found

Tm2O3 + Pr2O3: no products of lower energy found

SnS + Rh2S3: no products of lower energy found

Cs2O + BeO -> Cs2BeO2
Formation energies (eV): Cs2O -3.52; BeO -6.33; Cs2BeO2 -10.36.
ΔE = 1×(-10.36) − 1×(-3.52) − 1×(-6.33) = -0.51 ± 0.08 eV

MnTe + Ru: no products of lower energy found

ZnCl2 + Hg2Cl2: no products of lower energy found

Ag2Se + PuSe2: no products of lower energy found

NaI + Mn: no products of lower energy found

TbCl3 + In: no products of lower energy found

2 IrF3 + XeF4 → Xe + IrF4 + IrF6
Formation energies (kJ/mol): IrF3 -544; XeF4 -263; Xe 0; IrF4 -670; IrF6 -883.
ΔE = 1×(0) + 1×(-670) + 1×(-883) − 2×(-544) − 1×(-263) = -202 ± 20 kJ/mol

4 PCl5 + 5 Zr → 4 P + 5 ZrCl4
Formation energies (kJ/mol): PCl5 -437.397; Zr 0.000; P 0.000; ZrCl4 -988.425.
ΔE = 4×(0.000) + 5×(-988.425) − 4×(-437.397) − 5×(0.000) ≈ -3193 ± 60 kJ/mol